BaO polymorphs (calculated, ±1.3 kJ/mol)

1) Fm-3m, 41.8 Å³ per formula unit, energy above the lowest 0.0 kJ/mol; a = 5.511 Å
   Ba: 6 O at 2.76 Å
   O: 6 Ba at 2.76 Å
2) P1, 47.5 Å³ per formula unit, energy above the lowest 40.1 kJ/mol; a = 12.832 Å, b = 13.518 Å, c = 13.714 Å, α = 90.9 °, β = 91.1 °, γ = 93.9 °
   Ba: 4 to 6 O at 2.39–3.60 Å
   O: 4 to 6 Ba at 2.39–3.60 Å
3) P1, 45.1 Å³ per formula unit, energy above the lowest 35.9 kJ/mol; a = 12.945 Å, b = 13.166 Å, c = 13.434 Å, α = 98.1 °, β = 96.3 °, γ = 90.1 °
   Ba: 4 to 7 O at 2.37–3.61 Å
   O: 4 to 7 Ba at 2.37–3.61 Å
4) P6_3/mmc, 40.4 Å³ per formula unit, energy above the lowest 5.3 kJ/mol; a = 3.764 Å, c = 6.583 Å
   Ba: 6 O at 2.73 Å
   O: 6 Ba at 2.73 Å
5) P1, 44.8 Å³ per formula unit, energy above the lowest 35.5 kJ/mol; a = 12.691 Å, b = 13.211 Å, c = 13.419 Å, α = 93.0 °, β = 92.9 °, γ = 93.5 °
   Ba: 4 to 7 O at 2.40–3.57 Å
   O: 4 to 7 Ba at 2.40–3.57 Å
6) P1, 45.4 Å³ per formula unit, energy above the lowest 35.4 kJ/mol; a = 11.312 Å, b = 13.906 Å, c = 14.617 Å, α = 93.0 °, β = 99.0 °, γ = 90.0 °
   Ba: 4 to 7 O at 2.42–3.63 Å
   O: 4 to 7 Ba at 2.42–3.63 Å

---

Ba2AXO6 (Fm-3m), distance from A to its nearest neighbours in Å

| A \ X | Nb | Mo | Ru |
| --- | --- | --- | --- |
| Pr | 2.30 |  | 2.27 |
| Nd | 2.29 |  | 2.27 |
| Eu | 2.26 | 2.26 | 2.24 |
| Tb | 2.24 | 2.23 |  |
| Ho |  | 2.21 | 2.20 |
| Tm |  | 2.19 | 2.18 |

---

Lowest-energy products of mixtures of solids, 0 K

2 BaO + As2O5 → Ba2As2O7   −131 ± 4 kcal/mol
6 HfSe2 + 8 Nd → 3 Hf2Se + Nd3Se4 + 5 NdSe   −429 ± 20 kcal/mol